Lowest-energy products of mixtures of solids, 0 K (computed)

2 MoCl6 + 3 Hf -> 2 Mo + 3 HfCl4   -470 ± 8 kcal/mol
3 MoS2 + 4 Al -> 3 Mo + 2 Al2S3   -106 ± 10 kcal/mol
GdCl3 + Ce -> Gd + CeCl3   -10 ± 2 kcal/mol
3 RuS2 + 4 Gd -> 3 Ru + 2 Gd2S3   -407 ± 10 kcal/mol
MgSe + Li2Se: no products of lower energy found
BaF2 + 2 LuF3 -> BaLu2F8   -16 ± 1.8 kcal/mol

Yb2O3 + SnO2: no products of lower energy found

MnF2 + W: no products of lower energy found

FeF2 + Ni: no products of lower energy found

LiF + HF -> LiHF2
Formation energies (kJ/mol): LiF −620; HF −316; LiHF2 −958.
ΔE = 1×(−958) − 1×(−620) − 1×(−316) = −22 ± 12 kJ/mol

Er2Te3 + 2 Pr -> Er + ErTe + 2 PrTe
Formation energies (kJ/mol): Er2Te3 −796.5; Pr 0.0; Er 0.0; ErTe −290.5; PrTe −327.6.
ΔE = 1×(0.0) + 1×(−290.5) + 2×(−327.6) − 1×(−796.5) − 2×(0.0) ≈ −149 ± 30 kJ/mol

GeTe + 2 K -> Ge + K2Te
Formation energies (kJ/mol): GeTe −13; K 0; Ge 0; K2Te −343.
ΔE = 1×(0) + 1×(−343) − 1×(−13) − 2×(0) = −330 ± 15 kJ/mol

8 CuS + 9 Pr2S3 -> Pr10S19 + 8 CuPrS2
Formation energies (kJ/mol): CuS −54.3; Pr2S3 −1170.7; Pr10S19 −5998.5; CuPrS2 −646.4.
ΔE = 1×(−5998.5) + 8×(−646.4) − 8×(−54.3) − 9×(−1170.7) ≈ −199 ± 90 kJ/mol

MoCl6 + W -> MoCl2 + WCl4
Formation energies (kJ/mol): MoCl6 −522; W 0; MoCl2 −310; WCl4 −467.
ΔE = 1×(−310) + 1×(−467) − 1×(−522) − 1×(0) = −255 ± 15 kJ/mol

AuCl3 + Rh -> Au + RhCl3
Formation energies (kJ/mol): AuCl3 −121; Rh 0; Au 0; RhCl3 −309.
ΔE = 1×(0) + 1×(−309) − 1×(−121) − 1×(0) = −188 ± 10 kJ/mol

CoI2 + 2 Na -> Co + 2 NaI
Formation energies (kJ/mol): CoI2 −87; Na 0; Co 0; NaI −290.
ΔE = 1×(0) + 2×(−290) − 1×(−87) − 2×(0) = −493 ± 10 kJ/mol